## Relaxed crystal structures (calculated, ±6 kJ/mol per atom)

### CaGd2Ge4O12
Space group Cmme (No. 67), 76 atoms in the conventional cell
Cell: a = 14.198 Å, b = 14.257 Å, c = 5.080 Å
Ca ×4 at 0.5000 0.5000 0.0000; neighbours 6 O at 2.27–2.58 Å
Gd ×4 at 0.2500 0.7500 0.0000; neighbours 6 O at 2.24–2.48 Å
Gd ×4 at 0.7500 0.5000 0.0000; neighbours 8 O at 2.36–2.43 Å
Ge ×16 at 0.3870 0.1361 0.4955; neighbours 4 O at 1.71–1.81 Å
O ×8 at 0.5000 0.1303 0.6477; neighbours 2 Ge at 1.78 Å, 1 Ca at 2.58 Å
O ×8 at 0.6251 0.7500 0.6591; neighbours 2 Ge at 1.81 Å, 1 Gd at 2.48 Å
O ×16 at 0.6210 0.5566 0.7548; neighbours 1 Ge at 1.71 Å, 1 Ca at 2.27 Å, 1 Gd at 2.36 Å
O ×16 at 0.1920 0.6337 0.7532; neighbours 1 Ge at 1.72 Å, 2 Gd at 2.24–2.43 Å
Volume 257.1 Å³ per formula unit, formation energy -4978 kJ/mol

### NaH4CN3S2O2
Space group P2_1/c (No. 14), 52 atoms in the conventional cell
Cell: a = 5.811 Å, b = 18.480 Å, c = 6.782 Å, β = 115.83 °
Na ×4 at 0.6718 0.5023 0.3483; neighbours 4 O at 2.35–2.43 Å, 2 S at 2.93–2.96 Å
H ×4 at 0.8077 0.5767 0.7472; neighbours 1 O at 0.97 Å
H ×4 at 0.5829 0.6245 0.5930; neighbours 1 O at 0.97 Å
H ×4 at 0.0437 0.6249 0.4114; neighbours 1 O at 0.97 Å
H ×4 at 0.0615 0.5709 0.2481; neighbours 1 O at 0.97 Å
C ×4 at 0.2724 0.8393 0.4964; neighbours 1 N at 1.34 Å, 2 S at 1.71 Å
S ×4 at 0.5626 0.7993 0.5650; neighbours 1 N at 1.67 Å, 1 C at 1.71 Å
S ×4 at 0.2245 0.9308 0.4952; neighbours 1 C at 1.71 Å, 2 Na at 2.93–2.96 Å
N ×4 at 0.1872 0.7222 0.4660; neighbours 2 N at 1.29–1.34 Å
N ×4 at 0.4299 0.7174 0.5253; neighbours 1 N at 1.29 Å, 1 S at 1.67 Å
N ×4 at 0.0909 0.7889 0.4467; neighbours 1 C at 1.34 Å, 1 N at 1.34 Å
O ×4 at 0.6377 0.5743 0.6257; neighbours 2 H at 0.97 Å, 2 Na at 2.35–2.38 Å
O ×4 at 0.0170 0.5739 0.3707; neighbours 2 H at 0.97 Å, 2 Na at 2.35–2.43 Å
Volume 163.9 Å³ per formula unit, formation energy -601 kJ/mol

### ThPd
Space group Pnma (No. 62), 8 atoms in the conventional cell
Cell: a = 7.212 Å, b = 4.557 Å, c = 5.804 Å
Th ×4 at 0.1794 0.7500 0.1376; neighbours 7 Pd at 3.01–3.12 Å, 10 Th at 3.80–4.56 Å
Pd ×4 at 0.0439 0.7500 0.6475; neighbours 2 Pd at 2.92 Å, 7 Th at 3.01–3.12 Å
Volume 47.7 Å³ per formula unit, formation energy -151 kJ/mol

## Relaxed crystal structures (±0.05 eV per atom)

NdAg3
Space group P6_3/mmc (No. 194), 8 atoms in the conventional cell
Cell: a = 6.431 Å, c = 4.794 Å
Nd ×2 at 0.3333 0.6667 0.7500; neighbours 12 Ag at 3.16–3.22 Å, 8 Nd at 4.42–4.79 Å
Ag ×6 at 0.1491 0.2983 0.2500; neighbours 8 Ag at 2.88–3.55 Å, 4 Nd at 3.16–3.22 Å
Volume 85.8 Å³ per formula unit, formation energy -0.58 eV per formula unit

Mn2CrGa3Se8
Space group R3m (No. 160), 42 atoms in the conventional cell
Cell: a = 3.818 Å, c = 77.076 Å
Mn ×3 at 0.6667 0.3333 0.4497; neighbours 4 Se at 2.47–2.56 Å
Mn ×3 at 0.0000 0.0000 0.6166; neighbours 4 Se at 2.44–2.62 Å
Cr ×3 at 0.3333 0.6667 0.5500; neighbours 4 Se at 2.42 Å
Ga ×3 at 0.6667 0.3333 0.3338; neighbours 6 Se at 2.55–2.65 Å
Ga ×3 at 0.0000 0.0000 0.5001; neighbours 6 Se at 2.58–2.62 Å
Ga ×3 at 0.0000 0.0000 0.3838; neighbours 4 Se at 2.38–2.44 Å
Se ×3 at 0.6667 0.3333 0.3975; neighbours 3 Ga at 2.44 Å
Se ×3 at 0.0000 0.0000 0.5631; neighbours 3 Cr at 2.42 Å
Se ×3 at 0.0000 0.0000 0.4353; neighbours 3 Mn at 2.47 Å
Se ×3 at 0.3333 0.6667 0.6029; neighbours 3 Mn at 2.44 Å
Se ×3 at 0.0000 0.0000 0.3529; neighbours 4 Ga at 2.38–2.65 Å
Se ×3 at 0.3333 0.6667 0.5184; neighbours 1 Cr at 2.44 Å, 3 Ga at 2.62 Å
Se ×3 at 0.6667 0.3333 0.4828; neighbours 1 Mn at 2.56 Å, 3 Ga at 2.58 Å
Se ×3 at 0.0000 0.0000 0.6505; neighbours 3 Ga at 2.55 Å, 1 Mn at 2.62 Å
Volume 324.3 Å³ per formula unit, formation energy -8.33 eV per formula unit

NaSrBiSnO6
Space group F-43m (No. 216), 40 atoms in the conventional cell
Cell: a = 8.106 Å
Na ×4 at 0.0000 0.0000 0.0000; neighbours 12 O at 2.87 Å
Sr ×4 at 0.5000 0.0000 0.0000; neighbours 12 O at 2.87 Å
Sn ×4 at 0.2500 0.2500 0.2500; neighbours 6 O at 2.02 Å
Bi ×4 at 0.2500 0.2500 0.7500; neighbours 6 O at 2.04 Å
O ×24 at 0.0013 0.7500 0.7500; neighbours 1 Sn at 2.02 Å, 1 Bi at 2.04 Å, 2 Na at 2.87 Å, 2 Sr at 2.87 Å
Volume 133.2 Å³ per formula unit, formation energy -18.21 eV per formula unit

K3PS4O
Space group P2_12_12 (No. 18), 36 atoms in the conventional cell
Cell: a = 11.934 Å, b = 11.961 Å, c = 6.996 Å
K ×4 at 0.6492 0.6046 0.8461; neighbours 1 O at 2.93 Å, 4 S at 3.02–3.29 Å
K ×4 at 0.5303 0.1657 0.3171; neighbours 2 O at 2.70–2.79 Å, 4 S at 3.11–3.58 Å
K ×4 at 0.7192 0.9703 0.6447; neighbours 1 O at 2.77 Å, 4 S at 3.15–3.26 Å
P ×4 at 0.6947 0.2872 0.7250; neighbours 4 S at 2.01–2.12 Å
S ×4 at 0.6342 0.1741 0.9100; neighbours 1 P at 2.01 Å, 3 K at 3.11–3.23 Å
S ×4 at 0.5771 0.3822 0.5989; neighbours 1 P at 2.01 Å, 4 K at 3.15–3.30 Å
S ×4 at 0.7985 0.2182 0.5292; neighbours 1 P at 2.02 Å, 5 K at 3.02–3.58 Å
S ×4 at 0.7999 0.3928 0.8894; neighbours 1 O at 1.60 Å, 1 P at 2.12 Å
O ×4 at 0.6516 0.9780 0.2660; neighbours 1 S at 1.60 Å, 4 K at 2.70–2.93 Å
Volume 249.7 Å³ per formula unit, formation energy -10.21 eV per formula unit

Mg14SiCO16
Space group Cm (No. 8), 64 atoms in the conventional cell
Cell: a = 12.105 Å, b = 12.017 Å, c = 4.184 Å, β = 90.61 °
Mg ×4 at 0.7451 0.7489 0.9788; neighbours 6 O at 1.86–2.56 Å
Mg ×4 at 0.1256 0.1238 0.4763; neighbours 6 O at 2.07–2.15 Å
Mg ×4 at 0.3776 0.3748 0.4756; neighbours 6 O at 2.07–2.16 Å
Mg ×4 at 0.3721 0.8701 0.4844; neighbours 6 O at 2.03–2.20 Å
Mg ×4 at 0.6317 0.1267 0.4719; neighbours 5 O at 2.05–2.20 Å
Mg ×4 at 0.4999 0.7668 0.9830; neighbours 6 O at 2.01–2.32 Å
Mg ×2 at 0.7396 0.0000 0.9767; neighbours 6 O at 2.04–2.29 Å
Mg ×2 at 0.2758 0.0000 0.9769; neighbours 7 O at 2.02–2.50 Å
Si ×2 at 0.0022 0.0000 0.9326; neighbours 5 O at 1.71–1.80 Å
C ×2 at 0.5109 0.0000 0.4159; neighbours 1 O at 1.32 Å
O ×4 at 0.3984 0.6041 0.9828; neighbours 1 Si at 1.79 Å, 5 Mg at 2.10–2.56 Å
O ×4 at 0.6396 0.8636 0.9703; neighbours 5 Mg at 1.88–2.11 Å
O ×4 at 0.1057 0.8943 0.9842; neighbours 1 Si at 1.80 Å, 5 Mg at 2.08–2.42 Å
O ×4 at 0.3590 0.1454 0.9954; neighbours 5 Mg at 1.86–2.15 Å
O ×4 at 0.5008 0.7463 0.4837; neighbours 6 Mg at 2.08–2.20 Å
O ×2 at 0.7606 0.0000 0.4771; neighbours 6 Mg at 2.07–2.18 Å
O ×2 at 0.2447 0.0000 0.4784; neighbours 6 Mg at 2.07–2.20 Å
O ×2 at 0.0022 0.0000 0.5239; neighbours 1 Si at 1.71 Å, 4 Mg at 2.12–2.14 Å
O ×4 at 0.7490 0.7505 0.4810; neighbours 6 Mg at 2.05–2.16 Å
O ×2 at 0.4552 0.0000 0.6845; neighbours 1 C at 1.32 Å, 3 Mg at 2.03–2.50 Å
Volume 304.3 Å³ per formula unit, formation energy -86.85 eV per formula unit

AgCu2O4
Space group P-1 (No. 2), 7 atoms in the conventional cell
Cell: a = 3.492 Å, b = 4.670 Å, c = 5.183 Å, α = 81.87 °, β = 86.32 °, γ = 84.33 °
Cu ×1 at 0.0000 0.5000 0.5000; neighbours 4 O at 1.89 Å
Cu ×1 at 0.5000 0.0000 0.5000; neighbours 4 O at 1.82 Å
Ag ×1 at 0.0000 0.0000 0.0000; neighbours 4 O at 2.03 Å
O ×2 at 0.3193 0.2492 0.7306; neighbours 2 Cu at 1.83–1.89 Å, 1 Ag at 2.04 Å
O ×2 at 0.8307 0.7807 0.7223; neighbours 2 Cu at 1.82–1.89 Å, 1 Ag at 2.03 Å
Volume 83.2 Å³ per formula unit, formation energy -2.56 eV per formula unit

Ho2ZnGa
Space group Fm-3m (No. 225), 16 atoms in the conventional cell
Cell: a = 7.018 Å
Ho ×8 at 0.7500 0.2500 0.2500; neighbours 4 Ga at 3.04 Å, 4 Zn at 3.04 Å, 6 Ho at 3.51 Å
Zn ×4 at 0.0000 0.0000 0.5000; neighbours 8 Ho at 3.04 Å
Ga ×4 at 0.0000 0.0000 0.0000; neighbours 8 Ho at 3.04 Å
Volume 86.4 Å³ per formula unit, formation energy -2.24 eV per formula unit

Na14Y8Si7S5O48
Space group P1 (No. 1), 246 atoms in the conventional cell
Cell: a = 9.267 Å, b = 15.938 Å, c = 22.315 Å, α = 90.13 °, β = 90.01 °, γ = 90.11 °
Na: neighbours 4 to 8 O at 2.14–3.04 Å
Y: neighbours 6 to 7 O at 2.10–2.92 Å
Si: neighbours 4 O at 1.59–1.67 Å
S: neighbours 4 O at 1.45–1.51 Å
O: neighbours 0 to 1 Si at 1.59–1.67 Å, 0 to 2 Y at 2.10–2.92 Å, 0 to 4 Na at 2.14–3.04 Å, 0 to 1 S at 1.45–1.51 Å
Volume 1098.7 Å³ per formula unit, formation energy -229.65 eV per formula unit